## Relaxed crystal structures (computed, ±0.04 eV/atom)

CuThO3
Space group Cm (No. 8), 10 atoms in the conventional cell
Cell: a = 10.181 Å, b = 4.214 Å, c = 3.695 Å, β = 95.36 °
Th ×2 at 0.3450 0.0000 0.9936; neighbours 6 O at 2.24–2.38 Å
Cu ×2 at 0.5339 0.5000 0.5704; neighbours 5 O at 1.89–2.46 Å
O ×2 at 0.4173 0.5000 0.9553; neighbours 2 Cu at 1.94–2.46 Å, 2 Th at 2.24 Å
O ×2 at 0.7102 0.5000 0.4522; neighbours 1 Cu at 1.89 Å, 2 Th at 2.28–2.32 Å
O ×2 at 0.4917 0.0000 0.5285; neighbours 2 Cu at 2.15 Å, 2 Th at 2.36–2.38 Å
Volume 78.9 Å³ per formula unit, formation energy -2.535 eV/atom

---

Cu3Ti3O
Space group Fd-3m (No. 227), 112 atoms in the conventional cell, origin choice 2
Cell: a = 11.186 Å
Ti ×48 at 0.9388 0.1250 0.6250; neighbours 2 O at 2.09 Å, 6 Cu at 2.64–2.89 Å
Cu ×32 at 0.2912 0.9588 0.4588; neighbours 6 Cu at 2.42–2.65 Å, 6 Ti at 2.64–2.89 Å
Cu ×16 at 0.7500 0.5000 0.2500; neighbours 6 Cu at 2.42 Å, 6 Ti at 2.89 Å
O ×16 at 0.7500 0.0000 0.2500; neighbours 6 Ti at 2.09 Å
Volume 87.5 Å³ per formula unit, formation energy -0.878 eV/atom
Same arrangement of atoms: Zn3Zr3N, Zn3Hf3N, Fe3Mo3N